## Relaxed crystal structure (computed, from a machine-learned potential, ±0.03 eV per atom)

Ca2CoWO6
Space group P2_1/c (No. 14), 20 atoms in the conventional cell
Cell: a = 5.388 Å, b = 5.568 Å, c = 9.349 Å, β = 124.82 °
Ca ×4; neighbours 8 O at 2.32–2.73 Å
Co ×2; neighbours 6 O at 2.06–2.10 Å
W ×2; neighbours 6 O at 1.91 Å
O ×4; neighbours 1 W at 1.92 Å, 1 Co at 2.10 Å, 3 Ca at 2.35–2.73 Å
O ×4; neighbours 1 W at 1.92 Å, 1 Co at 2.09 Å, 3 Ca at 2.34–2.65 Å
O ×4; neighbours 1 W at 1.91 Å, 1 Co at 2.06 Å, 2 Ca at 2.32–2.38 Å
Volume 115.1 Å³ per formula unit, formation energy -26.46 eV per formula unit